Mixtures of solids and their lowest-energy products at 0 K (calculated, machine-learned potential)

CuF2 + TaF5: no products of lower energy found
3 MoCl4 + 2 U = 3 MoCl2 + 2 UCl3   -313 ± 8 kcal/mol
CCl4 + PbCl2: no products of lower energy found
TlI3 + CoI2: no products of lower energy found
Tl2Te + Y2Te3 = 2 YTlTe2   -11 ± 6 kcal/mol
CdO + Y2O3: no products of lower energy found
SnBr4 + 2 Ba = Sn + 2 BaBr2   -269 ± 3 kcal/mol
2 Sb2S3 + 3 Th = 4 Sb + 3 ThS2   -408 ± 30 kcal/mol
LuI3 + Pd: no products of lower energy found
Bi2Te3 + SrTe: no products of lower energy found

Ga2Se3 + 3 Sr = 2 Ga + 3 SrSe
Formation energies (kJ/mol): Ga2Se3 -358.1; Sr 0.0; Ga 0.0; SrSe -459.5.
ΔE = 2×(0.0) + 3×(-459.5) − 1×(-358.1) − 3×(0.0) ≈ -1020 ± 30 kJ/mol

2 LuF3 + 3 Ca = 2 Lu + 3 CaF2
Formation energies (kJ/mol): LuF3 -1683.2; Ca 0.0; Lu 0.0; CaF2 -1232.7.
ΔE = 2×(0.0) + 3×(-1232.7) − 2×(-1683.2) − 3×(0.0) ≈ -332 ± 20 kJ/mol

Rb2Se + Zr: no products of lower energy found